## Crystal structures of Li3CoOF3 (calculated, ±7 meV/atom)

a) P4/mmm, 68.0 Å³ per formula unit, relative energy 0 meV/atom; a = 2.871 Å, c = 8.251 Å
   Li: 5 to 6 F at 1.94–2.03 Å, 0 to 1 O at 2.13 Å
   Co: 4 O at 2.03 Å, 2 F at 2.18 Å
   O: 4 Co at 2.03 Å, 2 Li at 2.13 Å
   F: 5 to 6 Li at 1.94–2.03 Å, 0 to 1 Co at 2.18 Å
b) C2/m, 69.0 Å³ per formula unit, relative energy 48 meV/atom; a = 9.587 Å, b = 2.932 Å, c = 9.997 Å, β = 100.8 °
   Li: 2 to 6 F at 1.94–2.18 Å, 0 to 4 O at 1.98–2.06 Å
   Co: 3 O at 1.99–2.03 Å, 3 F at 2.15–2.18 Å
   O: 3 Li at 1.98–2.06 Å, 3 Co at 1.99–2.03 Å
   F: 4 to 6 Li at 1.94–2.18 Å, 0 to 2 Co at 2.15–2.18 Å

---

## Relaxed crystal structures (±5 kJ/mol per atom)

Co6O5F7
Space group Amm2 (No. 38), 36 atoms in the conventional cell
Cell: a = 8.992 Å, b = 6.789 Å, c = 6.150 Å
Co ×4 at 0.6644 0.0000 0.0042; neighbours 2 O at 1.82–1.86 Å, 4 F at 1.99–2.03 Å
Co ×2 at 0.0000 0.0000 0.9673; neighbours 1 O at 1.76 Å, 5 F at 1.95–2.00 Å
Co ×2 at 0.5000 0.0000 0.5068; neighbours 4 O at 1.90–1.92 Å, 2 F at 2.06 Å
Co ×4 at 0.8229 0.0000 0.5031; neighbours 3 O at 1.88–1.93 Å, 3 F at 2.07–2.08 Å
O ×4 at 0.3396 0.0000 0.7079; neighbours 3 Co at 1.82–1.93 Å
O ×2 at 0.0000 0.0000 0.6811; neighbours 3 Co at 1.76–1.93 Å
O ×4 at 0.6633 0.0000 0.3064; neighbours 3 Co at 1.86–1.92 Å
F ×4 at 0.5000 0.3028 0.5082; neighbours 3 Co at 1.99–2.06 Å
F ×8 at 0.8349 0.3039 0.5002; neighbours 3 Co at 2.00–2.07 Å
F ×2 at 0.0000 0.0000 0.2851; neighbours 3 Co at 1.95–2.08 Å
Volume 187.7 Å³ per formula unit, formation energy -2873 kJ/mol

DyCdIn
Space group P-3m1 (No. 164), 6 atoms in the conventional cell
Cell: a = 4.787 Å, c = 7.330 Å
Dy ×2 at 0.0000 0.0000 0.7613; neighbours 6 In at 3.17–3.58 Å, 6 Cd at 3.17–3.38 Å, 8 Dy at 3.50–4.79 Å
Cd ×2 at 0.3333 0.6667 0.9736; neighbours 3 Cd at 2.79 Å, 1 In at 3.11 Å, 6 Dy at 3.17–3.38 Å
In ×2 at 0.6667 0.3333 0.4501; neighbours 3 In at 2.86 Å, 1 Cd at 3.11 Å, 6 Dy at 3.17–3.58 Å
Volume 72.7 Å³ per formula unit, formation energy -143 kJ/mol

Na5LiFe6Si12O36
Space group C2 (No. 5), 120 atoms in the conventional cell
Cell: a = 16.323 Å, b = 8.736 Å, c = 9.440 Å, β = 109.84 °
Na ×4 at 0.6658 0.0483 0.1671; neighbours 8 O at 2.37–2.84 Å
Na ×2 at 0.0000 0.9531 0.0000; neighbours 8 O at 2.36–2.85 Å
Na ×4 at 0.6665 0.9524 0.6665; neighbours 8 O at 2.37–2.87 Å
Li ×2 at 0.0000 0.0034 0.5000; neighbours 4 O at 2.01–2.23 Å
Fe ×4 at 0.6667 0.6501 0.1653; neighbours 6 O at 1.92–2.10 Å
Fe ×2 at 0.0000 0.3497 0.0000; neighbours 6 O at 1.93–2.11 Å
Fe ×4 at 0.6670 0.3516 0.6663; neighbours 6 O at 1.92–2.10 Å
Fe ×2 at 0.0000 0.6481 0.5000; neighbours 6 O at 1.92–2.13 Å
Si ×4 at 0.5995 0.6606 0.8046; neighbours 4 O at 1.60–1.64 Å
Si ×4 at 0.7329 0.3385 0.0252; neighbours 4 O at 1.60–1.64 Å
Si ×4 at 0.5657 0.1607 0.8567; neighbours 4 O at 1.60–1.64 Å
Si ×4 at 0.6004 0.3418 0.3094; neighbours 4 O at 1.59–1.64 Å
Si ×4 at 0.7328 0.6613 0.5232; neighbours 4 O at 1.60–1.64 Å
Si ×4 at 0.5660 0.8400 0.3579; neighbours 4 O at 1.60–1.64 Å
O ×4 at 0.6956 0.7394 0.8411; neighbours 2 Si at 1.64 Å, 2 Na at 2.42–2.83 Å
O ×4 at 0.7322 0.5062 0.0916; neighbours 1 Si at 1.60 Å, 1 Fe at 1.93 Å, 1 Na at 2.37 Å
O ×4 at 0.7420 0.8301 0.1272; neighbours 1 Si at 1.63 Å, 2 Fe at 2.02–2.10 Å, 1 Na at 2.38 Å
O ×4 at 0.6378 0.2578 0.9910; neighbours 2 Si at 1.63 Å, 2 Na at 2.41–2.85 Å
O ×4 at 0.5645 0.9933 0.9235; neighbours 1 Si at 1.60 Å, 1 Fe at 1.93 Å, 1 Na at 2.38 Å
O ×4 at 0.5751 0.6700 0.9581; neighbours 1 Si at 1.63 Å, 2 Fe at 2.03–2.11 Å, 1 Na at 2.36 Å
O ×4 at 0.9716 0.7442 0.8245; neighbours 2 Si at 1.63 Å, 2 Na at 2.40–2.84 Å
O ×4 at 0.8979 0.0085 0.7579; neighbours 1 Si at 1.59 Å, 1 Fe at 1.92 Å, 1 Na at 2.38 Å
O ×4 at 0.9086 0.3285 0.7944; neighbours 1 Si at 1.63 Å, 2 Fe at 2.02–2.10 Å, 1 Na at 2.37 Å
O ×4 at 0.6943 0.2576 0.3430; neighbours 2 Si at 1.63 Å, 2 Na at 2.41–2.87 Å
O ×4 at 0.7318 0.4936 0.5899; neighbours 1 Si at 1.60 Å, 1 Fe at 1.92 Å, 1 Na at 2.38 Å
O ×4 at 0.7413 0.1718 0.6282; neighbours 1 Si at 1.63 Å, 2 Fe at 2.03–2.09 Å, 1 Na at 2.37 Å
O ×4 at 0.6392 0.7455 0.4918; neighbours 2 Si at 1.63 Å, 1 Na at 2.39 Å
O ×4 at 0.5655 0.0091 0.4230; neighbours 1 Si at 1.60 Å, 1 Fe at 1.92 Å, 1 Na at 2.38 Å
O ×4 at 0.5733 0.3344 0.4601; neighbours 1 Si at 1.63 Å, 1 Li at 2.01 Å, 2 Fe at 2.03–2.13 Å
O ×4 at 0.9711 0.2614 0.3267; neighbours 2 Si at 1.63 Å, 1 Na at 2.82 Å
O ×4 at 0.9026 0.9944 0.2679; neighbours 1 Si at 1.60 Å, 1 Fe at 1.93 Å, 1 Li at 2.23 Å
O ×4 at 0.9084 0.6716 0.2948; neighbours 1 Si at 1.63 Å, 2 Fe at 2.02–2.10 Å, 1 Na at 2.37 Å
Volume 633.1 Å³ per formula unit, formation energy -15699 kJ/mol

---

## Crystal structures of Co6O7F5 (±12 kJ/mol)

A) P1, 173.5 Å³ per formula unit, energy above the lowest 10.4 kJ/mol
   Co: 3 to 4 O at 1.79–1.93 Å, 2 to 3 F at 1.94–2.14 Å
   O: 3 Co at 1.79–1.93 Å
   F: 3 Co at 1.94–2.14 Å
B) C2, 169.1 Å³ per formula unit, energy above the lowest 0.0 kJ/mol
   Co: 3 to 4 O at 1.76–1.91 Å, 2 to 3 F at 1.84–2.03 Å
   O: 3 Co at 1.76–1.91 Å
   F: 3 Co at 1.84–2.03 Å
C) C2, 170.9 Å³ per formula unit, energy above the lowest 6.8 kJ/mol
   Co: 3 to 4 O at 1.75–1.90 Å, 2 to 3 F at 1.92–2.05 Å
   O: 3 Co at 1.75–1.90 Å
   F: 3 Co at 1.92–2.05 Å
D) P1, 176.8 Å³ per formula unit, energy above the lowest 5.5 kJ/mol
   Co: 2 to 5 O at 1.81–1.98 Å, 1 to 4 F at 1.86–2.36 Å
   O: 3 Co at 1.81–1.98 Å
   F: 3 Co at 1.86–2.36 Å
E) Amm2, 176.7 Å³ per formula unit, energy above the lowest 7.9 kJ/mol
   Co: 2 to 5 O at 1.81–1.93 Å, 0 to 4 F at 1.86–2.18 Å
   O: 3 Co at 1.81–1.93 Å
   F: 2 to 3 Co at 1.86–2.18 Å
F) Cm, 176.7 Å³ per formula unit, energy above the lowest 3.9 kJ/mol
   Co: 2 to 5 O at 1.82–1.95 Å, 1 to 4 F at 1.86–2.33 Å
   O: 3 Co at 1.82–1.95 Å
   F: 3 Co at 1.86–2.33 Å

---

## Crystal structures of Co2OF3 (±0.9 kcal/mol)

1) P-1, 66.0 Å³ per formula unit, energy above the lowest 1.6 kcal/mol
   Co: 4 to 6 F at 1.95–2.09 Å, 0 to 2 O at 1.74–2.04 Å
   O: 3 Co at 1.74–2.04 Å
   F: 3 Co at 1.95–2.09 Å
2) Pm, 65.9 Å³ per formula unit, energy above the lowest 2.3 kcal/mol
   Co: 0 to 2 O at 1.73–2.13 Å, 4 to 6 F at 1.92–2.09 Å
   O: 3 Co at 1.73–2.13 Å
   F: 3 Co at 1.92–2.09 Å
3) P1, 65.8 Å³ per formula unit, energy above the lowest 2.6 kcal/mol
   Co: 0 to 2 O at 1.74–2.11 Å, 4 to 6 F at 1.93–2.17 Å
   O: 3 Co at 1.74–2.11 Å
   F: 3 Co at 1.93–2.17 Å
4) Imma, 65.6 Å³ per formula unit, energy above the lowest 0.0 kcal/mol
   Co: 1 to 2 O at 1.73–1.97 Å, 4 to 5 F at 1.99–2.09 Å
   O: 3 Co at 1.73–1.97 Å
   F: 3 Co at 1.99–2.09 Å

---

## Mixtures of solids and their lowest-energy products at 0 K

CoF2 + TaF5: no products of lower energy found

LuCl3 + Nd -> Lu + NdCl3
Formation energies (kcal/mol): LuCl3 −228; Nd 0; Lu 0; NdCl3 −248.
ΔE = 1×(0) + 1×(−248) − 1×(−228) − 1×(0) = −20 ± 2 kcal/mol

BBr3 + 3 K -> B + 3 KBr
Formation energies (kcal/mol): BBr3 −55.8; K 0.0; B 0.0; KBr −92.5.
ΔE = 1×(0.0) + 3×(−92.5) − 1×(−55.8) − 3×(0.0) ≈ −222 ± 3 kcal/mol

3 SbCl5 + 5 Ho -> 3 Sb + 5 HoCl3
Formation energies (kcal/mol): SbCl5 −112.1; Ho 0.0; Sb 0.0; HoCl3 −231.2.
ΔE = 3×(0.0) + 5×(−231.2) − 3×(−112.1) − 5×(0.0) ≈ −820 ± 10 kcal/mol

---

## Relaxed crystal structure (±0.7 kcal/mol per atom)

MgCo6O7F5
Space group P1 (No. 1), 19 atoms in the conventional cell
Cell: a = 4.971 Å, b = 5.718 Å, c = 7.472 Å, α = 79.69 °, β = 81.81 °, γ = 79.14 °
Mg ×1; neighbours 3 F at 1.91–2.03 Å, 3 O at 1.94–2.34 Å
Co ×1; neighbours 5 O at 1.80–1.99 Å
Co ×1; neighbours 4 O at 1.86–1.89 Å, 1 F at 2.18 Å
Co ×1; neighbours 4 O at 1.85–1.92 Å, 1 F at 2.11 Å
Co ×1; neighbours 2 O at 1.82–1.87 Å, 4 F at 2.00–2.08 Å
Co ×1; neighbours 3 O at 1.84–1.99 Å, 3 F at 2.03–2.15 Å
Co ×1; neighbours 3 O at 1.90–1.95 Å, 3 F at 2.03–2.07 Å
O ×1; neighbours 3 Co at 1.80–1.99 Å, 1 Mg at 2.34 Å
O ×1; neighbours 3 Co at 1.82–1.98 Å
O ×1; neighbours 3 Co at 1.89–1.95 Å, 1 Mg at 1.94 Å
O ×1; neighbours 3 Co at 1.85–1.92 Å
O ×1; neighbours 3 Co at 1.86–1.92 Å
O ×1; neighbours 3 Co at 1.84–1.99 Å
O ×1; neighbours 3 Co at 1.87–1.98 Å, 1 Mg at 1.99 Å
F ×1; neighbours 3 Co at 2.00–2.18 Å
F ×1; neighbours 1 Mg at 1.98 Å, 2 Co at 2.03–2.08 Å
F ×1; neighbours 1 Mg at 2.03 Å, 2 Co at 2.04–2.15 Å
F ×1; neighbours 1 Mg at 1.91 Å, 2 Co at 2.04–2.07 Å
F ×1; neighbours 3 Co at 2.04–2.11 Å
Volume 203.9 Å³ per formula unit, formation energy -713 kcal/mol

---

## Relaxed crystal structures (±0.03 eV/atom)

### CoSb2S2O4F12
Space group P-1 (No. 2), 21 atoms in the conventional cell
Cell: a = 4.991 Å, b = 7.688 Å, c = 8.505 Å, α = 94.70 °, β = 91.62 °, γ = 98.47 °
Co ×1 at 0.5000 0.5000 0.5000; neighbours 2 O at 2.04 Å, 4 F at 2.05 Å
Sb ×2 at 0.9675 0.2617 0.7384; neighbours 6 F at 1.86–1.94 Å
S ×2 at 0.5028 0.8045 0.7919; neighbours 2 O at 1.42–1.46 Å
O ×2 at 0.6023 0.2970 0.3546; neighbours 1 S at 1.46 Å, 1 Co at 2.04 Å
O ×2 at 0.7620 0.7751 0.8488; neighbours 1 S at 1.42 Å
F ×2 at 0.1650 0.4568 0.8539; neighbours 1 Sb at 1.86 Å
F ×2 at 0.8477 0.6579 0.4454; neighbours 1 Sb at 1.94 Å, 1 Co at 2.05 Å
F ×2 at 0.2337 0.1227 0.7732; neighbours 1 Sb at 1.86 Å
F ×2 at 0.2339 0.9205 0.3920; neighbours 1 Sb at 1.86 Å
F ×2 at 0.7055 0.4099 0.6824; neighbours 1 Sb at 1.93 Å, 1 Co at 2.06 Å
F ×2 at 0.2314 0.8042 0.0892; neighbours 1 Sb at 1.86 Å
Volume 321.4 Å³ per formula unit, formation energy -2.057 eV/atom

---

### Co3Sb4O6F6
Space group I-43m (No. 217), 38 atoms in the conventional cell
Cell: a = 8.152 Å
Co ×6 at 0.0000 0.0000 0.5000; neighbours 4 F at 2.04 Å, 2 O at 2.05 Å
Sb ×8 at 0.3404 0.3404 0.3404; neighbours 3 O at 1.98 Å
O ×12 at 0.0000 0.0000 0.7517; neighbours 2 Sb at 1.98 Å, 1 Co at 2.05 Å
F ×12 at 0.2500 0.5000 0.0000; neighbours 2 Co at 2.04 Å
Volume 270.9 Å³ per formula unit, formation energy -1.883 eV/atom

---

### CoSiO6F6
Space group P1 (No. 1), 28 atoms in the conventional cell
Cell: a = 5.222 Å, b = 6.918 Å, c = 8.490 Å, α = 89.98 °, β = 89.83 °, γ = 88.26 °
Co ×1 at 0.0049 0.9997 0.0004; neighbours 6 O at 1.79–1.82 Å
Co ×1 at 0.9968 0.5003 0.5001; neighbours 6 O at 1.80–1.82 Å
Si ×1 at 0.5006 0.5000 0.9996; neighbours 6 F at 1.68–1.70 Å
Si ×1 at 0.4996 0.0001 0.4995; neighbours 6 F at 1.68–1.70 Å
O ×1 at 0.2405 0.0673 0.8583; neighbours 1 Co at 1.79 Å
O ×1 at 0.2371 0.5670 0.6405; neighbours 1 Co at 1.80 Å
O ×1 at 0.7587 0.9338 0.1386; neighbours 1 Co at 1.81 Å
O ×1 at 0.7623 0.4327 0.3577; neighbours 1 Co at 1.80 Å
O ×1 at 0.0194 0.2314 0.0995; neighbours 1 Co at 1.81 Å
O ×1 at 0.0141 0.7324 0.4012; neighbours 1 Co at 1.82 Å
O ×1 at 0.9877 0.7677 0.9012; neighbours 1 Co at 1.82 Å
O ×1 at 0.9811 0.2683 0.5990; neighbours 1 Co at 1.81 Å
O ×1 at 0.2831 0.9200 0.1128; neighbours 1 Co at 1.81 Å
O ×1 at 0.2854 0.4252 0.3934; neighbours 1 Co at 1.82 Å
O ×1 at 0.7168 0.0742 0.8937; neighbours 1 Co at 1.82 Å
O ×1 at 0.7135 0.5785 0.6102; neighbours 1 Co at 1.82 Å
F ×1 at 0.5613 0.2919 0.0970; neighbours 1 Si at 1.68 Å
F ×1 at 0.5592 0.7921 0.4014; neighbours 1 Si at 1.68 Å
F ×1 at 0.4391 0.7083 0.9023; neighbours 1 Si at 1.68 Å
F ×1 at 0.4398 0.2083 0.5973; neighbours 1 Si at 1.68 Å
F ×1 at 0.2507 0.3963 0.9073; neighbours 1 Si at 1.70 Å
F ×1 at 0.2491 0.8970 0.5924; neighbours 1 Si at 1.70 Å
F ×1 at 0.7500 0.6038 0.0918; neighbours 1 Si at 1.70 Å
F ×1 at 0.7498 0.1033 0.4065; neighbours 1 Si at 1.70 Å
F ×1 at 0.3000 0.5756 0.1442; neighbours 1 Si at 1.69 Å
F ×1 at 0.2995 0.0774 0.3558; neighbours 1 Si at 1.69 Å
F ×1 at 0.7005 0.4243 0.8549; neighbours 1 Si at 1.68 Å
F ×1 at 0.6992 0.9230 0.6432; neighbours 1 Si at 1.68 Å
Volume 153.3 Å³ per formula unit, formation energy -0.702 eV/atom